Crystal structures (computed, from a machine-learned potential, ±0.05 eV per atom)

Hg4C5N4O
Space group P2_1/c (No. 14), 56 atoms in the conventional cell
Cell: a = 8.572 Å, b = 12.927 Å, c = 12.919 Å, β = 123.93 °
Hg ×4 at 0.1214 0.7433 0.6827; neighbours 2 C at 2.06 Å, 1 Hg at 3.26 Å
Hg ×4 at 0.1171 0.9957 0.6858; neighbours 2 C at 2.06 Å, 1 Hg at 3.26 Å
Hg ×4 at 0.5165 0.8763 0.7551; neighbours 2 C at 2.05 Å
Hg ×4 at 0.3771 0.8678 0.9555; neighbours 2 C at 2.06 Å
C ×4 at 0.9267 0.6273 0.5923; neighbours 1 N at 1.16 Å, 1 Hg at 2.06 Å
C ×4 at 0.9404 0.1190 0.5949; neighbours 1 N at 1.16 Å, 1 Hg at 2.06 Å
C ×4 at 0.7368 0.8839 0.7351; neighbours 1 N at 1.16 Å, 1 Hg at 2.05 Å
C ×4 at 0.4642 0.8696 0.1396; neighbours 1 N at 1.16 Å, 1 Hg at 2.06 Å
C ×4 at 0.2921 0.8696 0.7713; neighbours 4 Hg at 2.05–2.07 Å
N ×4 at 0.8007 0.5700 0.5420; neighbours 1 C at 1.16 Å
N ×4 at 0.8381 0.1876 0.5425; neighbours 1 C at 1.16 Å
N ×4 at 0.8609 0.8884 0.7229; neighbours 1 C at 1.16 Å
N ×4 at 0.5074 0.8725 0.2424; neighbours 1 C at 1.16 Å
O ×4 at 0.6839 0.8197 0.4834
Volume 296.9 Å³ per formula unit, formation energy 10.44 eV per formula unit

ZrRu2Si
Space group Fm-3m (No. 225), 16 atoms in the conventional cell
Cell: a = 6.154 Å
Zr ×4 at 0.0000 0.5000 0.0000; neighbours 8 Ru at 2.66 Å, 6 Si at 3.08 Å, 12 Zr at 4.35 Å
Si ×4 at 0.0000 0.0000 0.0000; neighbours 8 Ru at 2.66 Å, 6 Zr at 3.08 Å
Ru ×8 at 0.7500 0.7500 0.7500; neighbours 4 Zr at 2.66 Å, 4 Si at 2.66 Å, 6 Ru at 3.08 Å
Volume 58.3 Å³ per formula unit, formation energy −3.00 eV per formula unit
Same arrangement of atoms: PaFe2Al, GdErRu2, GdYRu2

NaBaGaF6
Space group Pna2_1 (No. 33), 72 atoms in the conventional cell
Cell: a = 18.763 Å, b = 5.479 Å, c = 9.908 Å
Ba ×4 at 0.1103 0.2605 0.3683; neighbours 10 F at 2.59–3.11 Å
Ba ×4 at 0.1387 0.7664 0.0004; neighbours 10 F at 2.59–3.14 Å
Na ×4 at 0.0669 0.7683 0.6355; neighbours 8 F at 2.28–2.91 Å
Na ×4 at 0.3137 0.7586 0.2329; neighbours 8 F at 2.30–2.79 Å
Ga ×4 at 0.4921 0.7739 0.2597; neighbours 6 F at 1.86–1.90 Å
Ga ×4 at 0.2432 0.7470 0.6073; neighbours 6 F at 1.86–1.90 Å
F ×4 at 0.0607 0.5279 0.1715; neighbours 1 Ga at 1.90 Å, 2 Ba at 2.59–2.61 Å, 1 Na at 2.91 Å
F ×4 at 0.4285 0.8520 0.1179; neighbours 1 Ga at 1.89 Å, 2 Na at 2.29–2.49 Å, 1 Ba at 2.63 Å
F ×4 at 0.0316 0.9915 0.1634; neighbours 1 Ga at 1.89 Å, 1 Na at 2.28 Å, 2 Ba at 2.86–2.91 Å
F ×4 at 0.1727 0.9552 0.5427; neighbours 1 Ga at 1.86 Å, 2 Na at 2.42–2.53 Å, 1 Ba at 2.67 Å
F ×4 at 0.1908 0.0376 0.1960; neighbours 1 Ga at 1.90 Å, 2 Ba at 2.59–2.63 Å, 1 Na at 2.79 Å
F ×4 at 0.3074 0.8047 0.4662; neighbours 1 Ga at 1.87 Å, 1 Na at 2.33 Å, 2 Ba at 2.74–3.14 Å
F ×4 at 0.4196 0.5722 0.3235; neighbours 1 Ga at 1.86 Å, 2 Na at 2.41–2.51 Å, 1 Ba at 2.66 Å
F ×4 at 0.2159 0.5086 0.2031; neighbours 1 Ga at 1.88 Å, 1 Na at 2.31 Å, 2 Ba at 2.85–2.91 Å
F ×4 at 0.4653 0.0642 0.3493; neighbours 1 Ga at 1.89 Å, 1 Na at 2.47 Å, 2 Ba at 2.70–2.89 Å
F ×4 at 0.1789 0.6767 0.7492; neighbours 1 Ga at 1.89 Å, 2 Na at 2.30–2.44 Å, 1 Ba at 2.65 Å
F ×4 at 0.0551 0.7922 0.4018; neighbours 1 Ga at 1.87 Å, 1 Na at 2.33 Å, 2 Ba at 2.79–3.11 Å
F ×4 at 0.2860 0.9609 0.0169; neighbours 1 Ga at 1.89 Å, 1 Na at 2.47 Å, 2 Ba at 2.68–2.97 Å
Volume 127.3 Å³ per formula unit, formation energy −31.03 eV per formula unit

Li4Fe2SiO7
Space group P-1 (No. 2), 14 atoms in the conventional cell
Cell: a = 4.888 Å, b = 4.948 Å, c = 5.009 Å, α = 95.12 °, β = 100.73 °, γ = 101.90 °
Li ×2 at 0.0796 0.6483 0.7991; neighbours 6 O at 1.99–2.26 Å
Li ×2 at 0.3608 0.2469 0.9509; neighbours 5 O at 1.97–2.06 Å
Fe ×2 at 0.1971 0.9184 0.3394; neighbours 6 O at 1.91–2.07 Å
Si ×1 at 0.5000 0.5000 0.5000; neighbours 6 O at 1.78–1.86 Å
O ×2 at 0.3039 0.5819 0.1911; neighbours 1 Si at 1.79 Å, 4 Li at 1.97–2.15 Å, 1 Fe at 1.97 Å
O ×1 at 0.0000 0.0000 0.0000; neighbours 2 Fe at 1.91 Å, 4 Li at 2.00–2.07 Å
O ×2 at 0.1687 0.2766 0.5609; neighbours 1 Si at 1.86 Å, 2 Fe at 2.02–2.05 Å, 3 Li at 2.04–2.26 Å
O ×2 at 0.4376 0.8016 0.6772; neighbours 1 Si at 1.78 Å, 2 Li at 1.99 Å, 2 Fe at 2.04–2.07 Å
Volume 115.4 Å³ per formula unit, formation energy −32.03 eV per formula unit


Crystal structures (±5 kJ/mol per atom)

LiH2IO
Space group Pmma (No. 51), 10 atoms in the conventional cell
Cell: a = 6.243 Å, b = 4.314 Å, c = 5.619 Å
Li ×2 at 0.5000 0.0000 0.5000; neighbours 2 O at 2.03 Å, 4 I at 3.03 Å
H ×4 at 0.7500 0.1766 0.1606; neighbours 1 O at 0.97 Å
I ×2 at 0.7500 0.5000 0.7557; neighbours 4 Li at 3.03 Å
O ×2 at 0.7500 0.0000 0.2684; neighbours 2 H at 0.97 Å, 2 Li at 2.03 Å
Volume 75.7 Å³ per formula unit, formation energy -615 kJ/mol

CoSi2N3
Space group Cmc2_1 (No. 36), 24 atoms in the conventional cell
Cell: a = 9.118 Å, b = 5.346 Å, c = 4.810 Å
Co ×4 at 0.0000 0.8843 0.5108; neighbours 4 N at 1.98–2.29 Å
Si ×8 at 0.6684 0.8431 0.5050; neighbours 4 N at 1.69–1.76 Å
N ×8 at 0.6958 0.8559 0.1441; neighbours 3 Si at 1.76 Å, 1 Co at 2.29 Å
N ×4 at 0.0000 0.7546 0.1030; neighbours 2 Si at 1.69 Å, 2 Co at 1.98–2.08 Å
Volume 58.6 Å³ per formula unit, formation energy -438 kJ/mol